Relaxed crystal structures (calculated, ±3 kJ/mol per atom)

PbMn5S6O24
Space group P-3 (No. 147), 108 atoms in the conventional cell
Cell: a = 14.415 Å, c = 7.496 Å
Mn ×6 at 0.3493 0.3463 0.0352; neighbours 6 O at 2.07–2.29 Å
Mn ×6 at 0.6788 0.9973 0.4511; neighbours 6 O at 2.07–2.30 Å
Mn ×1 at 0.0000 0.0000 0.0000; neighbours 6 O at 2.18 Å
Mn ×2 at 0.3333 0.6667 0.4970; neighbours 6 O at 2.19 Å
Pb ×2 at 0.3333 0.6667 0.0006; neighbours 12 O at 2.64–2.96 Å
Pb ×1 at 0.0000 0.0000 0.5000; neighbours 12 O at 2.71–2.92 Å
S ×6 at 0.2264 0.0967 0.2442; neighbours 4 O at 1.45–1.48 Å
S ×6 at 0.2347 0.7928 0.2542; neighbours 4 O at 1.45–1.48 Å
S ×6 at 0.4610 0.8908 0.7386; neighbours 4 O at 1.45–1.48 Å
O ×6 at 0.7843 0.7486 0.1183; neighbours 1 S at 1.45 Å, 1 Mn at 2.07 Å
O ×6 at 0.5863 0.7213 0.4050; neighbours 1 S at 1.45 Å, 1 Mn at 2.07 Å
O ×6 at 0.4551 0.4289 0.2597; neighbours 1 S at 1.48 Å, 2 Mn at 2.18–2.30 Å
O ×6 at 0.8358 0.7787 0.4280; neighbours 1 S at 1.48 Å, 1 Mn at 2.15 Å, 1 Pb at 2.92 Å
O ×6 at 0.9640 0.8789 0.2034; neighbours 1 S at 1.47 Å, 1 Mn at 2.18 Å, 1 Pb at 2.71 Å
O ×6 at 0.6277 0.5403 0.3987; neighbours 1 S at 1.45 Å, 1 Mn at 2.07 Å
O ×6 at 0.8429 0.5509 0.9127; neighbours 1 S at 1.47 Å, 1 Mn at 2.16 Å, 1 Pb at 2.96 Å
O ×6 at 0.8805 0.2414 0.7661; neighbours 1 S at 1.48 Å, 2 Mn at 2.20–2.24 Å
O ×6 at 0.4967 0.1118 0.0828; neighbours 1 S at 1.48 Å, 1 Mn at 2.15 Å, 1 Pb at 2.96 Å
O ×6 at 0.5793 0.3651 0.2944; neighbours 1 S at 1.47 Å, 1 Mn at 2.19 Å, 1 Pb at 2.69 Å
O ×6 at 0.2120 0.9037 0.7626; neighbours 1 S at 1.48 Å, 2 Mn at 2.20–2.29 Å
O ×6 at 0.7556 0.3031 0.7135; neighbours 1 S at 1.48 Å, 1 Mn at 2.21 Å, 1 Pb at 2.64 Å
Volume 449.6 Å³ per formula unit, formation energy -6388 kJ/mol

---

Pb5MnSb2O11
Space group Cmcm (No. 63), 76 atoms in the conventional cell
Cell: a = 9.023 Å, b = 11.441 Å, c = 10.882 Å
Mn ×4 at 0.0000 0.9161 0.7500; neighbours 7 O at 2.23–2.46 Å
Sb ×8 at 0.1750 0.0000 0.0000; neighbours 6 O at 1.95–2.06 Å
Pb ×4 at 0.0000 0.4999 0.2500; neighbours 5 O at 2.30–2.43 Å
Pb ×8 at 0.0000 0.7198 0.9771; neighbours 6 O at 2.36–2.86 Å
Pb ×8 at 0.7762 0.2173 0.7500; neighbours 5 O at 2.37–2.50 Å
O ×16 at 0.8381 0.1396 0.1071; neighbours 1 Sb at 1.98 Å, 1 Mn at 2.23 Å, 2 Pb at 2.36–2.48 Å
O ×16 at 0.6837 0.9228 0.3916; neighbours 1 Sb at 1.95 Å, 3 Pb at 2.37–2.50 Å
O ×8 at 0.0000 0.0608 0.8974; neighbours 2 Sb at 2.06 Å, 1 Mn at 2.31 Å, 1 Pb at 2.86 Å
O ×4 at 0.0000 0.2991 0.2500; neighbours 5 Pb at 2.30–2.50 Å, 1 Mn at 2.46 Å
Volume 280.8 Å³ per formula unit, formation energy -2705 kJ/mol

---

Pb3Mn5V2O16
Space group P-3m1 (No. 164), 26 atoms in the conventional cell
Cell: a = 5.696 Å, c = 11.321 Å
Mn ×3 at 0.0000 0.5000 0.5000; neighbours 6 O at 1.90 Å
Mn ×2 at 0.0000 0.0000 0.3097; neighbours 6 O at 2.08–2.17 Å
V ×2 at 0.3333 0.6667 0.8632; neighbours 4 O at 1.66–1.74 Å
Pb ×2 at 0.3333 0.6667 0.2368; neighbours 10 O at 2.46–2.91 Å
Pb ×1 at 0.0000 0.0000 0.0000; neighbours 6 O at 2.64 Å
O ×6 at 0.1785 0.3571 0.4074; neighbours 3 Mn at 1.90–2.08 Å, 1 Pb at 2.46 Å
O ×2 at 0.6667 0.3333 0.9898; neighbours 1 V at 1.66 Å, 1 Pb at 2.57 Å
O ×6 at 0.1653 0.8347 0.8170; neighbours 1 V at 1.74 Å, 1 Mn at 2.17 Å, 3 Pb at 2.64–2.91 Å
O ×2 at 0.3333 0.6667 0.5863; neighbours 3 Mn at 1.91 Å
Volume 318.1 Å³ per formula unit, formation energy -4929 kJ/mol